SrCaL in Pnma (No. 62): L = Si, Ge, Sn and Pb (computed, ±0.05 eV per atom)

SrCaSi: a 8.061 Å; b 4.902 Å; c 9.084 Å; L–Ca distance 3.03 Å; formation energy −1.48 eV per formula unit. SrCaGe: a 8.098 Å; b 4.918 Å; c 9.130 Å; L–Ca distance 3.04 Å; formation energy −1.99 eV per formula unit. SrCaSn: a 8.391 Å; b 5.118 Å; c 9.590 Å; L–Ca distance 3.18 Å; formation energy −2.29 eV per formula unit. SrCaPb: a 8.433 Å; b 5.128 Å; c 9.653 Å; L–Ca distance 3.19 Å; formation energy −2.14 eV per formula unit.